## TIn3, T = La, Gd, Tb, Dy, Er and Yb, space group Pm-3m (No. 221) (computed, from a machine-learned potential, ±0.05 eV/atom)

LaIn3: a 4.708 Å; T–In distance 3.33 Å; energy of formation -0.592 eV/atom. GdIn3: a 4.578 Å; T–In distance 3.24 Å; energy of formation -0.556 eV/atom. TbIn3: a 4.562 Å; T–In distance 3.23 Å; energy of formation -0.551 eV/atom. DyIn3: a 4.552 Å; T–In distance 3.22 Å; energy of formation -0.544 eV/atom. ErIn3: a 4.536 Å; T–In distance 3.21 Å; energy of formation -0.523 eV/atom. YbIn3: a 4.578 Å; T–In distance 3.24 Å; energy of formation -0.449 eV/atom.

* * *

## JIn3, J = Th, Pa, U and Pu, space group Pm-3m (No. 221) (±6 kJ/mol per atom)

| compound | a (Å) | volume per formula unit (Å³) | J–In distance (Å) | formation energy (kJ/mol) |
| --- | --- | --- | --- | --- |
| ThIn3 | 4.677 | 102.3 | 3.31 | -188 |
| PaIn3 | 4.584 | 96.3 | 3.24 | -128 |
| UIn3 | 4.582 | 96.2 | 3.24 | -107 |
| PuIn3 | 4.582 | 96.2 | 3.24 | -173 |

* * *

## CuT2InS5, T = La, Pr, Nd and Sm, space group Pnma (No. 62) (±0.03 eV/atom)

compound: CuLa2InS5, CuPr2InS5, CuNd2InS5, CuSm2InS5
a (Å): 11.457, 11.365, 11.337, 11.307
b (Å): 3.947, 3.889, 3.871, 3.840
c (Å): 16.788, 16.589, 16.545, 16.473
volume per formula unit (Å³): 189.8, 183.3, 181.5, 178.8
formation energy (eV/atom): -1.700, -1.654, -1.649, -1.623

* * *

## CuLa3QS7, Q = Si, Ge and Sn, space group P6_3 (No. 173) (±0.7 kcal/mol per atom)

CuLa3SiS7: a 10.290 Å; c 5.772 Å; Q–S distance 2.10 Å; formation energy from the elements -528 kcal/mol. CuLa3GeS7: a 10.300 Å; c 5.830 Å; Q–S distance 2.18 Å; formation energy from the elements -502 kcal/mol. CuLa3SnS7: a 10.295 Å; c 5.985 Å; Q–S distance 2.34 Å; formation energy from the elements -497 kcal/mol.

* * *

## CuPbXSe3, X = Tb, Dy, Ho, Er, Tm and Lu, space group Pnma (No. 62) (±0.03 eV/atom)

| compound | a (Å) | b (Å) | c (Å) | volume per formula unit (Å³) | X–Se distance (Å) | formation energy (eV/atom) |
| --- | --- | --- | --- | --- | --- | --- |
| CuPbTbSe3 | 10.546 | 4.033 | 13.356 | 142.0 | 2.84 | -1.155 |
| CuPbDySe3 | 10.503 | 4.039 | 13.324 | 141.3 | 2.82 | -1.167 |
| CuPbHoSe3 | 10.469 | 4.032 | 13.320 | 140.6 | 2.81 | -1.168 |
| CuPbErSe3 | 10.430 | 4.023 | 13.321 | 139.8 | 2.81 | -1.169 |
| CuPbTmSe3 | 10.397 | 4.013 | 13.318 | 138.9 | 2.80 | -1.155 |
| CuPbLuSe3 | 10.345 | 3.986 | 13.323 | 137.3 | 2.79 | -1.137 |

* * *

## CuPr3TS7, T = Si, Ge and Sn, space group P6_3 (No. 173)

- CuPr3SiS7: a 10.119 Å, c 5.708 Å, volume per formula unit 253.1 Å³, T–S distance 2.09 Å, formation energy from the elements −1.850 eV/atom
- CuPr3GeS7: a 10.122 Å, c 5.771 Å, volume per formula unit 256.0 Å³, T–S distance 2.17 Å, formation energy from the elements −1.756 eV/atom
- CuPr3SnS7: a 10.117 Å, c 5.933 Å, volume per formula unit 262.9 Å³, T–S distance 2.34 Å, formation energy from the elements −1.737 eV/atom